Crystal structures (computed, ±5 kJ/mol per atom)

### Tb2Ir3Ga9
Space group Cmcm (No. 63), 56 atoms in the conventional cell
Cell: a = 12.942 Å, b = 7.513 Å, c = 9.416 Å
Tb ×8 at 0.6641 0.1662 0.2500
Ga ×4 at 0.5000 0.8718 0.2500
Ga ×16 at 0.3328 0.8324 0.4219
Ga ×8 at 0.5000 0.6671 0.9363
Ga ×8 at 0.3959 0.5572 0.2500
Ir ×8 at 0.6714 0.5000 0.5000
Ir ×4 at 0.5000 0.0000 0.5000
Volume 228.9 Å³ per formula unit, formation energy −1043 kJ/mol

### NaYbCl4
Space group P2/c (No. 13), 12 atoms in the conventional cell
Cell: a = 6.241 Å, b = 7.532 Å, c = 6.684 Å, β = 92.22 °
Na ×2 at 0.5000 0.1460 0.7500
Yb ×2 at 0.0000 0.6555 0.7500
Cl ×4 at 0.7470 0.1220 0.0923
Cl ×4 at 0.7726 0.3960 0.5672
Volume 157.0 Å³ per formula unit, formation energy −1355 kJ/mol

### SiO2
Space group Cmc2_1 (No. 36), 72 atoms in the conventional cell
Cell: a = 13.852 Å, b = 17.376 Å, c = 5.000 Å
Si ×8 at 0.2945 0.2890 0.5020
Si ×8 at 0.2942 0.0484 0.9123
Si ×4 at 0.5000 0.2250 0.3833
Si ×4 at 0.5000 0.1217 0.8845
O ×8 at 0.7719 0.8792 0.4866
O ×8 at 0.4066 0.0700 0.9416
O ×4 at 0.5000 0.1956 0.0785
O ×8 at 0.4063 0.2769 0.4327
O ×4 at 0.5000 0.8490 0.0788
O ×8 at 0.2741 0.7421 0.2995
O ×8 at 0.2710 0.9780 0.1111
Volume 50.1 Å³ per formula unit, formation energy −916 kJ/mol

### ZrSn
Space group P4/nmm (No. 129), 4 atoms in the conventional cell, origin choice 2
Cell: a = 3.897 Å, c = 5.942 Å
Zr ×2 at 0.7500 0.7500 0.8706
Sn ×2 at 0.2500 0.2500 0.6402
Volume 45.1 Å³ per formula unit, formation energy −92 kJ/mol


Crystal structures (±3 kJ/mol per atom)

KAgO2
Space group C2/c (No. 15), 16 atoms in the conventional cell
Cell: a = 6.722 Å, b = 8.387 Å, c = 5.766 Å, β = 109.21 °
K ×4 at 0.0000 0.1392 0.2500
Ag ×4 at 0.0000 0.5000 0.0000
O ×8 at 0.2064 0.5518 0.8291
Volume 76.7 Å³ per formula unit, formation energy -274 kJ/mol

---

Mn3O2F6
Space group P-1 (No. 2), 22 atoms in the conventional cell
Cell: a = 4.698 Å, b = 5.355 Å, c = 9.791 Å, α = 94.45 °, β = 91.03 °, γ = 92.59 °
Mn ×1 at 0.5000 0.5000 0.0000
Mn ×2 at 0.9887 0.2512 0.7534
Mn ×2 at 0.4789 0.7346 0.7458
Mn ×1 at 0.0000 0.5000 0.5000
O ×2 at 0.6548 0.4862 0.8239
O ×2 at 0.1784 0.5234 0.6774
F ×2 at 0.1646 0.3002 0.9246
F ×2 at 0.3160 0.7880 0.9137
F ×2 at 0.7759 0.9730 0.8104
F ×2 at 0.2917 0.0073 0.6866
F ×2 at 0.8278 0.2147 0.5732
F ×2 at 0.6624 0.6937 0.5854
Volume 122.6 Å³ per formula unit, formation energy -2539 kJ/mol

---

CrO2
Space group P2_12_12 (No. 18), 24 atoms in the conventional cell
Cell: a = 5.639 Å, b = 9.601 Å, c = 5.077 Å
Cr ×4 at 0.5053 0.2375 0.4879
Cr ×4 at 0.2465 0.2639 0.0123
O ×4 at 0.4979 0.1484 0.8357
O ×4 at 0.5057 0.3467 0.1645
O ×4 at 0.2526 0.3519 0.6639
O ×4 at 0.2467 0.1537 0.3348
Volume 34.4 Å³ per formula unit, formation energy -521 kJ/mol

---

Na3Sc2W3O12
Space group C2/c (No. 15), 80 atoms in the conventional cell
Cell: a = 11.954 Å, b = 13.859 Å, c = 7.024 Å, β = 111.09 °
Na ×4 at 0.5000 0.7219 0.7500
Na ×4 at 0.0000 0.0000 0.0000
Na ×4 at 0.5000 0.9751 0.7500
Sc ×8 at 0.7083 0.8432 0.6190
W ×4 at 0.5000 0.2827 0.7500
W ×8 at 0.2745 0.1078 0.8716
O ×8 at 0.2743 0.1960 0.6662
O ×8 at 0.6600 0.8351 0.8754
O ×8 at 0.1206 0.0797 0.7751
O ×8 at 0.3915 0.3693 0.7816
O ×8 at 0.4709 0.1996 0.5318
O ×8 at 0.6553 0.9858 0.5682
Volume 271.4 Å³ per formula unit, formation energy -4735 kJ/mol